# Crystal structures (computed, ±1.2 kcal/mol per atom)

KBaPSe4
Space group Pnma (No. 62), 28 atoms in the conventional cell
Cell: a = 12.232 Å, b = 6.964 Å, c = 10.075 Å
K ×4 at 0.6223 0.2500 0.3333; neighbours 8 Se at 3.45–3.79 Å
Ba ×4 at 0.1442 0.2500 0.6176; neighbours 9 Se at 3.23–3.60 Å
P ×4 at 0.8247 0.2500 0.6042; neighbours 4 Se at 2.19–2.20 Å
Se ×4 at 0.4236 0.2500 0.0787; neighbours 1 P at 2.20 Å, 3 Ba at 3.35–3.60 Å, 2 K at 3.53–3.79 Å
Se ×4 at 0.9206 0.2500 0.7887; neighbours 1 P at 2.20 Å, 2 Ba at 3.23–3.51 Å, 2 K at 3.55 Å
Se ×8 at 0.7813 0.0032 0.1074; neighbours 1 P at 2.19 Å, 2 Ba at 3.30–3.41 Å, 2 K at 3.45–3.48 Å
Volume 214.6 Å³ per formula unit, formation energy -195 kcal/mol

K5BaTaP4
Space group Cc (No. 9), 44 atoms in the conventional cell
Cell: a = 10.056 Å, b = 17.532 Å, c = 7.882 Å, β = 91.49 °
K ×4 at 0.9960 0.4695 0.4983; neighbours 6 P at 3.28–3.87 Å, 2 Ta at 3.57–3.91 Å, 7 K at 3.60–4.10 Å, 1 Ba at 4.12 Å
K ×4 at 0.7937 0.2662 0.4985; neighbours 6 P at 3.29–3.65 Å, 2 Ta at 3.54–3.95 Å, 5 K at 3.60–4.10 Å, 3 Ba at 4.02–4.16 Å
K ×4 at 0.5040 0.3614 0.3242; neighbours 4 P at 3.24–3.33 Å, 8 K at 3.60–4.92 Å, 2 Ba at 3.81–3.92 Å, 1 Ta at 4.07 Å
K ×4 at 0.2242 0.0702 0.2948; neighbours 4 P at 3.23–3.34 Å, 9 K at 3.60–4.92 Å, 1 Ba at 3.82 Å, 1 Ta at 4.04 Å
K ×4 at 0.7848 0.0697 0.3378; neighbours 4 P at 3.22–3.34 Å, 9 K at 3.65–4.81 Å, 1 Ba at 3.98 Å, 1 Ta at 3.98 Å
Ba ×4 at 0.1990 0.2655 0.5048; neighbours 6 P at 3.21–3.87 Å, 2 Ta at 3.57–3.86 Å, 8 K at 3.81–4.16 Å
Ta ×4 at 0.5010 0.1670 0.6068; neighbours 4 P at 2.40–2.43 Å, 7 K at 3.54–4.07 Å, 2 Ba at 3.57–3.86 Å
P ×4 at 0.5051 0.1719 0.3023; neighbours 1 Ta at 2.40 Å, 2 Ba at 3.28–3.87 Å, 7 K at 3.33–3.87 Å
P ×4 at 0.4969 0.2975 0.7096; neighbours 1 Ta at 2.43 Å, 5 K at 3.24–3.50 Å, 2 Ba at 3.24–3.41 Å
P ×4 at 0.2997 0.1040 0.6891; neighbours 1 Ta at 2.41 Å, 6 K at 3.23–3.45 Å, 1 Ba at 3.33 Å
P ×4 at 0.6956 0.1037 0.7195; neighbours 1 Ta at 2.40 Å, 1 Ba at 3.21 Å, 6 K at 3.22–3.52 Å
Volume 347.3 Å³ per formula unit, formation energy -180 kcal/mol

K4BaV2S8
Space group Ibam (No. 72), 60 atoms in the conventional cell
Cell: a = 8.906 Å, b = 18.253 Å, c = 9.842 Å
K ×8 at 0.0000 0.7505 0.7500; neighbours 8 S at 3.22–3.58 Å
K ×8 at 0.3746 0.9243 0.5000; neighbours 8 S at 3.15–3.51 Å
Ba ×4 at 0.5000 0.5000 0.2500; neighbours 8 S at 3.15–3.27 Å
V ×8 at 0.2095 0.8658 0.0000; neighbours 4 S at 2.13–2.16 Å
S ×16 at 0.8103 0.5878 0.8215; neighbours 1 V at 2.15 Å, 4 K at 3.22–3.51 Å, 1 Ba at 3.27 Å
S ×8 at 0.2667 0.7506 0.5000; neighbours 1 V at 2.13 Å, 5 K at 3.22–3.42 Å
S ×8 at 0.5265 0.6072 0.5000; neighbours 1 V at 2.16 Å, 2 Ba at 3.15 Å, 3 K at 3.15–3.58 Å
Volume 400.0 Å³ per formula unit, formation energy -489 kcal/mol

K2Ba3Sb4
Space group P1 (No. 1), 72 atoms in the conventional cell
Cell: a = 9.253 Å, b = 11.121 Å, c = 29.086 Å, α = 87.91 °, β = 89.87 °, γ = 82.96 °
K: neighbours 4 to 6 Sb at 3.34–4.16 Å, 4 to 8 Ba at 3.58–5.21 Å, 0 to 4 K at 3.60–5.01 Å
Ba: neighbours 5 to 6 Sb at 3.30–4.28 Å, 2 to 6 Ba at 3.82–5.09 Å, 3 to 5 K at 3.58–5.21 Å
Sb: neighbours 2 to 6 Ba at 3.30–4.28 Å, 1 to 5 K at 3.34–4.16 Å, 0 to 2 Sb at 2.90–3.00 Å
Volume 371.1 Å³ per formula unit, formation energy -171 kcal/mol

KBaSn
Space group F-43m (No. 216), 12 atoms in the conventional cell
Cell: a = 7.897 Å
K ×4 at 0.5000 0.0000 0.5000; neighbours 4 Ba at 3.42 Å, 4 Sn at 3.42 Å
Ba ×4 at 0.7500 0.2500 0.7500; neighbours 4 K at 3.42 Å, 6 Sn at 3.95 Å
Sn ×4 at 0.7500 0.7500 0.7500; neighbours 4 K at 3.42 Å, 6 Ba at 3.95 Å
Volume 123.1 Å³ per formula unit, formation energy -1 kcal/mol

K2BaSnTe4
Space group I-42m (No. 121), 16 atoms in the conventional cell
Cell: a = 8.354 Å, c = 8.262 Å
K ×4 at 0.5000 0.0000 0.0000; neighbours 8 Te at 3.42–3.96 Å, 2 K at 4.13 Å, 2 Ba at 4.18 Å, 2 Sn at 4.18 Å
Ba ×2 at 0.0000 0.0000 0.5000; neighbours 8 Te at 3.41–3.97 Å, 2 Sn at 4.13 Å, 4 K at 4.18 Å
Sn ×2 at 0.0000 0.0000 0.0000; neighbours 4 Te at 2.77 Å, 2 Ba at 4.13 Å, 4 K at 4.18 Å
Te ×8 at 0.1923 0.8077 0.1921; neighbours 1 Sn at 2.77 Å, 2 Ba at 3.41–3.97 Å, 4 K at 3.42–3.96 Å
Volume 288.3 Å³ per formula unit, formation energy -210 kcal/mol